Polymorphs of ZnGa2S4 (calculated, ±5 kJ/mol)

a) Fd-3m, 128.7 Å³ per formula unit, energy above the lowest 73.1 kJ/mol; a = 10.098 Å; origin choice 2
   Zn (0.375, 0.875, 0.875): 4 S at 2.34 Å
   Ga (0.750, 0.500, 0.250): 6 S at 2.44 Å
   S (0.509, 0.741, 0.009): 1 Zn at 2.34 Å, 3 Ga at 2.44 Å

b) I-4, 143.9 Å³ per formula unit, energy above the lowest 0.0 kJ/mol; a = 5.278 Å, c = 10.333 Å
   Zn (0.500, 0.500, 0.500): 4 S at 2.34 Å
   Ga (0.500, 0.000, 0.750): 4 S at 2.28 Å
   Ga (0.000, 0.000, 0.500): 4 S at 2.28 Å
   S (0.253, 0.763, 0.368): 2 Ga at 2.28 Å, 1 Zn at 2.34 Å

c) R-3m, 140.6 Å³ per formula unit, energy above the lowest 57.5 kJ/mol; a = 3.666 Å, c = 36.229 Å
   Zn (0.000, 0.000, 0.000): 6 S at 2.48 Å
   Ga (0.667, 0.333, 0.096): 4 S at 2.19–2.34 Å
   S (0.667, 0.333, 0.210): 3 Ga at 2.34 Å
   S (0.000, 0.000, 0.298): 1 Ga at 2.19 Å, 3 Zn at 2.48 Å

d) R3m, 138.8 Å³ per formula unit, energy above the lowest 106.8 kJ/mol; a = 3.675 Å, c = 35.614 Å
   Zn (0.000, 0.000, 0.772): 4 S at 2.24–2.57 Å
   Ga (0.333, 0.667, 0.668): 6 S at 2.41–2.55 Å
   Ga (0.333, 0.667, 0.898): 4 S at 2.25–2.31 Å
   S (0.333, 0.667, 0.792): 3 Zn at 2.24 Å
   S (0.000, 0.000, 0.872): 3 Ga at 2.31 Å
   S (0.000, 0.000, 0.700): 3 Ga at 2.41 Å, 1 Zn at 2.57 Å
   S (0.333, 0.667, 0.961): 4 Ga at 2.25–2.55 Å

* * *

Polymorphs of ZnGa2Te4

A) I-4, 207.5 Å³ per formula unit, energy above the lowest 0.0 kJ/mol; a = 5.941 Å, c = 11.754 Å
   Zn (0.500, 0.500, 0.500): 4 Te at 2.65 Å
   Ga (0.500, 0.500, 0.000): 4 Te at 2.62 Å
   Ga (0.000, 0.500, 0.750): 4 Te at 2.63 Å
   Te (0.270, 0.766, 0.865): 2 Ga at 2.62 Å, 1 Zn at 2.65 Å

B) I-4m2, 180.9 Å³ per formula unit, energy above the lowest 210.7 kJ/mol; a = 5.705 Å, c = 11.118 Å
   Zn (0.000, 0.000, 0.000): 6 Te at 2.78–2.85 Å
   Ga (0.500, 0.500, 0.000): 6 Te at 2.78–2.85 Å
   Ga (0.500, 0.000, 0.250): 6 Te at 2.76–2.85 Å
   Te (0.500, 0.000, 0.002): 3 Ga at 2.76–2.85 Å, 2 Zn at 2.85 Å
   Te (0.500, 0.500, 0.250): 3 Ga at 2.78–2.85 Å, 1 Zn at 2.78 Å